Relaxed crystal structure (computed, machine-learned potential, ±0.03 eV/atom)

### CdCoO3
Space group R-3 (No. 148), 30 atoms in the conventional cell
Cell: a = 5.042 Å, c = 14.670 Å
Cd ×6 at 0.3333 0.6667 0.2988
Co ×6 at 0.6667 0.3333 0.1709
O ×18 at 0.9467 0.2687 0.2383
Volume 53.8 Å³ per formula unit, formation energy -1.093 eV/atom
Same arrangement of atoms: KCaCl3, AgZnF3, SrSnO3

Relaxed crystal structures (±3 kJ/mol per atom)

MgCd2Co4O8
Space group Imm2 (No. 44), 30 atoms in the conventional cell
Cell: a = 5.910 Å, b = 6.536 Å, c = 8.952 Å
Mg ×2 at 0.5000 0.0000 0.2961
Cd ×2 at 0.5000 0.0000 0.5995
Cd ×2 at 0.0000 0.0000 0.6878
Co ×4 at 0.2337 0.0000 0.0587
Co ×4 at 0.5000 0.2755 0.8768
O ×4 at 0.0000 0.1839 0.1401
O ×4 at 0.5000 0.1868 0.1182
O ×4 at 0.2321 0.0000 0.4154
O ×4 at 0.2758 0.0000 0.8593
Volume 172.9 Å³ per formula unit, formation energy −1873 kJ/mol

---

Sr2GaSbO6
Space group I4/m (No. 87), 20 atoms in the conventional cell
Cell: a = 5.503 Å, c = 7.919 Å
Sr ×4 at 0.0000 0.5000 0.2500
Ga ×2 at 0.0000 0.0000 0.0000
Sb ×2 at 0.5000 0.5000 0.0000
O ×8 at 0.2149 0.2846 0.5000
O ×4 at 0.5000 0.5000 0.2483
Volume 119.9 Å³ per formula unit, formation energy −2508 kJ/mol
Same arrangement of atoms: Ba2GdMoO6, Sr2ZnWO6, Ca2MnTiO6, Sr2GaNbO6

---

Sr2IrO4
Space group I4/mmm (No. 139), 14 atoms in the conventional cell
Cell: a = 3.900 Å, c = 12.579 Å
Sr ×4 at 0.0000 0.0000 0.6457
Ir ×2 at 0.0000 0.0000 0.0000
O ×4 at 0.0000 0.5000 0.5000
O ×4 at 0.0000 0.0000 0.8372
Volume 95.7 Å³ per formula unit, formation energy −1485 kJ/mol
Same arrangement of atoms: Rb2CaH4, Rb2CuCl4, Rb2NpO4, Ba2OsO4

---

ZnAsNO4
Space group P2_1 (No. 4), 28 atoms in the conventional cell
Cell: a = 7.063 Å, b = 5.286 Å, c = 11.396 Å, β = 102.70 °
Zn ×2 at 0.1721 0.6167 0.8134
Zn ×2 at 0.3953 0.2943 0.4013
As ×2 at 0.9821 0.6213 0.2874
As ×2 at 0.4208 0.2824 0.6865
N ×2 at 0.1741 0.7257 0.5654
N ×2 at 0.7456 0.8129 0.9399
O ×2 at 0.5308 0.0083 0.7192
O ×2 at 0.4177 0.4728 0.8013
O ×2 at 0.8503 0.4671 0.1690
O ×2 at 0.1780 0.4903 0.0130
O ×2 at 0.0514 0.9005 0.2429
O ×2 at 0.5028 0.4357 0.5746
O ×2 at 0.1796 0.2108 0.6204
O ×2 at 0.1361 0.4327 0.3749
Volume 103.8 Å³ per formula unit, formation energy −509 kJ/mol

---

Nd2Zr2O7
Space group Fd-3m (No. 227), 88 atoms in the conventional cell, origin choice 2
Cell: a = 10.627 Å
Nd ×16 at 0.5000 0.5000 0.5000
Zr ×16 at 0.5000 0.5000 0.0000
O ×8 at 0.3750 0.8750 0.8750
O ×48 at 0.3750 0.3750 0.6645
Volume 150.0 Å³ per formula unit, formation energy −4071 kJ/mol
Same arrangement of atoms: Ho2Pt2O7, Tm2V2O7, Lu2Mn2O7, Al2Sn2O7

---

SrZrS3
Space group Pnma (No. 62), 20 atoms in the conventional cell
Cell: a = 8.495 Å, b = 3.805 Å, c = 13.843 Å
Sr ×4 at 0.5655 0.7500 0.1785
Zr ×4 at 0.1720 0.2500 0.0578
S ×4 at 0.1620 0.2500 0.4865
S ×4 at 0.7069 0.7500 0.7827
S ×4 at 0.9824 0.7500 0.1068
Volume 111.9 Å³ per formula unit, formation energy −1003 kJ/mol